Relaxed crystal structures (calculated, ±0.03 eV per atom)

K7Nb14P9O60
Space group Pmc2_1 (No. 26), 180 atoms in the conventional cell
Cell: a = 10.561 Å, b = 6.437 Å, c = 36.783 Å
K ×2 at 0.5000 0.9534 0.2490; neighbours 10 O at 2.88–3.40 Å
K ×2 at 0.0000 0.4713 0.6090; neighbours 11 O at 2.76–3.53 Å
K ×2 at 0.0000 0.5417 0.3854; neighbours 11 O at 2.73–3.40 Å
K ×2 at 0.5000 0.2547 0.6074; neighbours 9 O at 2.88–3.54 Å
K ×2 at 0.5000 0.7472 0.3942; neighbours 9 O at 2.88–3.45 Å
K ×2 at 0.0000 0.7792 0.2473; neighbours 12 O at 2.60–3.54 Å
K ×2 at 0.0000 0.5132 0.9974; neighbours 14 O at 2.84–3.35 Å
Nb ×2 at 0.0000 0.0227 0.0501; neighbours 6 O at 1.83–2.23 Å
Nb ×2 at 0.0000 0.9854 0.9407; neighbours 6 O at 1.85–2.20 Å
Nb ×4 at 0.6829 0.4539 0.2507; neighbours 6 O at 1.85–2.12 Å
Nb ×4 at 0.6749 0.2424 0.0557; neighbours 6 O at 1.82–2.07 Å
Nb ×4 at 0.3237 0.7576 0.9457; neighbours 6 O at 1.84–2.05 Å
Nb ×4 at 0.6788 0.2552 0.1585; neighbours 6 O at 1.90–2.04 Å
Nb ×4 at 0.3238 0.7419 0.8431; neighbours 6 O at 1.88–2.04 Å
Nb ×2 at 0.0000 0.0403 0.1564; neighbours 6 O at 1.80–2.27 Å
Nb ×2 at 0.0000 0.9423 0.8379; neighbours 6 O at 1.83–2.12 Å
P ×4 at 0.7376 0.2558 0.5401; neighbours 4 O at 1.51–1.53 Å
P ×4 at 0.2616 0.7434 0.4611; neighbours 4 O at 1.51–1.54 Å
P ×2 at 0.0000 0.2795 0.2493; neighbours 4 O at 1.52–1.56 Å
P ×4 at 0.7371 0.2440 0.6763; neighbours 4 O at 1.52–1.54 Å
P ×4 at 0.2632 0.7583 0.3244; neighbours 4 O at 1.52–1.55 Å
O ×4 at 0.6608 0.9310 0.0533; neighbours 1 P at 1.53 Å, 1 Nb at 2.01 Å, 1 K at 2.88 Å
O ×4 at 0.3384 0.0687 0.9483; neighbours 1 P at 1.53 Å, 1 Nb at 2.01 Å, 1 K at 2.88 Å
O ×4 at 0.6986 0.2868 0.7154; neighbours 1 P at 1.52 Å, 1 Nb at 2.12 Å, 2 K at 2.88–3.42 Å
O ×4 at 0.3044 0.7129 0.2855; neighbours 1 P at 1.52 Å, 1 Nb at 2.11 Å, 2 K at 2.91–3.54 Å
O ×4 at 0.7028 0.4329 0.6524; neighbours 1 P at 1.54 Å, 1 Nb at 2.04 Å, 2 K at 2.94–3.53 Å
O ×4 at 0.2953 0.5701 0.3487; neighbours 1 P at 1.54 Å, 1 Nb at 2.04 Å, 2 K at 2.96–3.40 Å
O ×4 at 0.8779 0.8018 0.1738; neighbours 1 P at 1.52 Å, 1 Nb at 2.10 Å, 2 K at 3.00–3.23 Å
O ×4 at 0.1225 0.1949 0.8263; neighbours 1 P at 1.52 Å, 1 Nb at 2.12 Å, 2 K at 3.05–3.19 Å
O ×2 at 0.0000 0.1424 0.2156; neighbours 1 P at 1.52 Å, 1 Nb at 2.27 Å, 1 K at 2.61 Å
O ×2 at 0.0000 0.8661 0.7831; neighbours 1 P at 1.56 Å, 1 Nb at 2.07 Å, 1 K at 2.64 Å
O ×4 at 0.8832 0.4238 0.2507; neighbours 1 P at 1.55 Å, 1 Nb at 2.12 Å, 1 K at 2.60 Å
O ×4 at 0.6810 0.4467 0.5589; neighbours 1 P at 1.53 Å, 1 Nb at 2.01 Å, 1 K at 2.89 Å
O ×4 at 0.3203 0.5529 0.4425; neighbours 1 P at 1.54 Å, 1 Nb at 2.00 Å, 1 K at 2.88 Å
O ×2 at 0.0000 0.9575 0.1096; neighbours 2 Nb at 1.80–2.23 Å, 1 K at 2.76 Å
O ×2 at 0.0000 0.0355 0.8900; neighbours 2 Nb at 1.89–2.01 Å, 1 K at 2.73 Å
O ×4 at 0.8615 0.2240 0.1521; neighbours 2 Nb at 1.89–1.95 Å, 1 K at 2.92 Å
O ×4 at 0.1338 0.7674 0.8460; neighbours 2 Nb at 1.83–2.02 Å, 1 K at 2.84 Å
O ×4 at 0.6860 0.2730 0.2106; neighbours 2 Nb at 1.88–1.92 Å, 1 K at 3.18 Å
O ×4 at 0.3179 0.7278 0.7897; neighbours 2 Nb at 1.85–1.97 Å, 1 K at 3.19 Å
O ×4 at 0.8647 0.2044 0.0594; neighbours 2 Nb at 1.88–2.02 Å, 2 K at 3.12–3.35 Å
O ×4 at 0.1318 0.7963 0.9421; neighbours 2 Nb at 1.85–2.05 Å, 2 K at 3.06–3.32 Å
O ×4 at 0.6549 0.2365 0.1047; neighbours 2 Nb at 1.82–2.00 Å
O ×4 at 0.3357 0.7672 0.8960; neighbours 2 Nb at 1.84–1.95 Å
O ×2 at 0.5000 0.2879 0.1608; neighbours 2 Nb at 1.90 Å, 1 K at 3.54 Å
O ×2 at 0.5000 0.6968 0.8415; neighbours 2 Nb at 1.88 Å, 1 K at 3.45 Å
O ×4 at 0.8757 0.2392 0.5516; neighbours 1 P at 1.52 Å, 1 Nb at 2.14 Å, 2 K at 2.87–2.90 Å
O ×4 at 0.1248 0.7579 0.4481; neighbours 1 P at 1.52 Å, 1 Nb at 2.13 Å, 2 K at 2.84–3.00 Å
O ×2 at 0.0000 0.0125 0.0005; neighbours 2 Nb at 1.83–2.20 Å, 2 K at 3.22 Å
O ×4 at 0.7301 0.2758 0.0019; neighbours 1 P at 1.51 Å, 1 Nb at 2.07 Å, 1 K at 3.24 Å
O ×4 at 0.2742 0.7260 0.9992; neighbours 1 P at 1.51 Å, 1 Nb at 2.05 Å, 1 K at 3.20 Å
O ×4 at 0.6602 0.9415 0.1614; neighbours 1 P at 1.54 Å, 1 Nb at 2.03 Å, 1 K at 2.90 Å
O ×4 at 0.3394 0.0550 0.8393; neighbours 1 P at 1.55 Å, 1 Nb at 2.03 Å, 1 K at 2.93 Å
O ×2 at 0.5000 0.2501 0.0425; neighbours 2 Nb at 1.91 Å
O ×2 at 0.5000 0.7512 0.9551; neighbours 2 Nb at 1.89 Å
O ×2 at 0.5000 0.4809 0.2497; neighbours 2 Nb at 1.94 Å, 2 K at 3.04–3.40 Å
Volume 1250.3 Å³ per formula unit, formation energy -247.61 eV per formula unit

K3NbP2O9
Space group P2_1/c (No. 14), 60 atoms in the conventional cell
Cell: a = 5.177 Å, b = 17.533 Å, c = 9.691 Å, β = 90.34 °
K ×4 at 0.2595 0.1379 0.5730; neighbours 10 O at 2.59–3.51 Å
K ×4 at 0.7502 0.5738 0.5487; neighbours 9 O at 2.69–3.45 Å
K ×4 at 0.7515 0.2957 0.4581; neighbours 8 O at 2.71–3.19 Å
Nb ×4 at 0.2722 0.5895 0.1863; neighbours 6 O at 1.74–2.31 Å
P ×4 at 0.2394 0.2881 0.7616; neighbours 4 O at 1.50–1.58 Å
P ×4 at 0.7711 0.0387 0.6690; neighbours 4 O at 1.50–1.56 Å
O ×4 at 0.2876 0.5800 0.3649; neighbours 1 Nb at 1.74 Å, 4 K at 2.78–3.31 Å
O ×4 at 0.2464 0.5969 0.9485; neighbours 1 P at 1.53 Å, 1 Nb at 2.31 Å, 2 K at 2.67–2.72 Å
O ×4 at 0.2445 0.3000 0.6083; neighbours 1 P at 1.50 Å, 4 K at 2.69–3.01 Å
O ×4 at 0.2770 0.9286 0.1905; neighbours 1 P at 1.50 Å, 5 K at 2.74–3.51 Å
O ×4 at 0.4214 0.0271 0.3628; neighbours 1 P at 1.55 Å, 1 Nb at 1.99 Å, 2 K at 2.94–3.39 Å
O ×4 at 0.0216 0.3389 0.8293; neighbours 1 P at 1.58 Å, 1 Nb at 1.98 Å, 2 K at 2.69–3.02 Å
O ×4 at 0.7977 0.7071 0.6926; neighbours 1 P at 1.50 Å, 4 K at 2.59–3.19 Å
O ×4 at 0.0462 0.4972 0.1618; neighbours 1 P at 1.56 Å, 1 Nb at 2.01 Å, 2 K at 2.75–3.24 Å
O ×4 at 0.4941 0.3194 0.8315; neighbours 1 P at 1.58 Å, 1 Nb at 2.01 Å, 2 K at 2.71–2.75 Å
Volume 219.9 Å³ per formula unit, formation energy -40.11 eV per formula unit

KNbP2O8
Space group P2_1/c (No. 14), 48 atoms in the conventional cell
Cell: a = 5.141 Å, b = 11.746 Å, c = 12.630 Å, β = 113.13 °
K ×4 at 0.3304 0.3644 0.5564; neighbours 10 O at 2.58–3.39 Å
Nb ×4 at 0.0901 0.3768 0.8309; neighbours 6 O at 1.72–2.23 Å
P ×4 at 0.6139 0.5623 0.8625; neighbours 4 O at 1.48–1.60 Å
P ×4 at 0.6120 0.1897 0.8529; neighbours 4 O at 1.47–1.61 Å
O ×4 at 0.3224 0.5183 0.8462; neighbours 1 P at 1.52 Å, 1 Nb at 2.01 Å
O ×4 at 0.5624 0.6728 0.7834; neighbours 2 P at 1.60–1.61 Å, 1 K at 2.93 Å
O ×4 at 0.4430 0.2824 0.8835; neighbours 1 P at 1.53 Å, 1 Nb at 2.00 Å, 1 K at 3.01 Å
O ×4 at 0.6362 0.0829 0.9171; neighbours 1 P at 1.47 Å, 3 K at 2.58–3.36 Å
O ×4 at 0.7872 0.8963 0.4803; neighbours 1 P at 1.48 Å, 1 Nb at 2.23 Å, 1 K at 3.12 Å
O ×4 at 0.7576 0.0253 0.3147; neighbours 1 P at 1.52 Å, 1 Nb at 2.00 Å, 1 K at 3.39 Å
O ×4 at 0.0119 0.6463 0.3140; neighbours 1 Nb at 1.72 Å, 2 K at 2.84–3.13 Å
O ×4 at 0.8952 0.2606 0.3635; neighbours 1 P at 1.53 Å, 1 Nb at 2.03 Å, 1 K at 2.85 Å
Volume 175.3 Å³ per formula unit, formation energy -31.91 eV per formula unit

KPb2Nb5O15
Space group P1 (No. 1), 46 atoms in the conventional cell
Cell: a = 3.952 Å, b = 12.550 Å, c = 12.723 Å, α = 89.93 °, β = 89.43 °, γ = 89.89 °
K ×1 at 0.4935 0.0753 0.3357; neighbours 13 O at 2.82–3.53 Å
K ×1 at 0.5154 0.9256 0.8361; neighbours 13 O at 2.76–3.49 Å
Nb ×1 at 0.0228 0.5346 0.4345; neighbours 6 O at 1.83–2.20 Å
Nb ×1 at 0.0239 0.9666 0.5823; neighbours 6 O at 1.87–2.22 Å
Nb ×1 at 0.0104 0.4656 0.9352; neighbours 6 O at 1.83–2.19 Å
Nb ×1 at 0.0195 0.0336 0.0820; neighbours 6 O at 1.88–2.21 Å
Nb ×1 at 0.0137 0.6751 0.7204; neighbours 6 O at 1.82–2.21 Å
Nb ×1 at 0.0315 0.8264 0.2944; neighbours 6 O at 1.84–2.12 Å
Nb ×1 at 0.0284 0.1743 0.7940; neighbours 6 O at 1.83–2.12 Å
Nb ×1 at 0.0120 0.3251 0.2206; neighbours 6 O at 1.81–2.21 Å
Nb ×1 at 0.9341 0.2437 0.5046; neighbours 6 O at 1.80–2.16 Å
Nb ×1 at 0.0431 0.7564 0.0046; neighbours 6 O at 1.80–2.16 Å
Pb ×1 at 0.5310 0.7549 0.5172; neighbours 11 O at 2.41–3.05 Å
Pb ×1 at 0.5250 0.2440 0.0175; neighbours 11 O at 2.42–3.04 Å
Pb ×1 at 0.5893 0.6029 0.2203; neighbours 7 O at 2.36–3.02 Å
Pb ×1 at 0.5680 0.4004 0.7240; neighbours 7 O at 2.39–2.93 Å
O ×1 at 0.4972 0.5460 0.4084; neighbours 2 Nb at 1.91–2.11 Å, 2 Pb at 2.52–2.97 Å
O ×1 at 0.4938 0.9499 0.5736; neighbours 2 Nb at 1.87–2.11 Å, 1 Pb at 2.55 Å, 2 K at 3.35–3.41 Å
O ×1 at 0.4900 0.4544 0.9084; neighbours 2 Nb at 1.93–2.09 Å, 2 Pb at 2.46–2.98 Å
O ×1 at 0.4908 0.0496 0.0733; neighbours 2 Nb at 1.88–2.10 Å, 1 Pb at 2.54 Å, 2 K at 3.35–3.40 Å
O ×1 at 0.4928 0.6747 0.6955; neighbours 2 Nb at 1.92–2.09 Å, 1 Pb at 2.48 Å
O ×1 at 0.4957 0.8219 0.2871; neighbours 2 Nb at 1.84–2.12 Å, 2 Pb at 2.90–3.05 Å, 1 K at 3.24 Å
O ×1 at 0.4920 0.1787 0.7878; neighbours 2 Nb at 1.83–2.12 Å, 2 Pb at 2.91–3.04 Å, 1 K at 3.24 Å
O ×1 at 0.4916 0.3238 0.1951; neighbours 2 Nb at 1.92–2.09 Å, 1 Pb at 2.47 Å
O ×1 at 0.9849 0.4663 0.2760; neighbours 2 Nb at 1.91–2.20 Å, 2 Pb at 2.43–3.02 Å
O ×1 at 0.9940 0.0342 0.7136; neighbours 2 Nb at 1.88–2.04 Å, 2 K at 2.79–2.93 Å
O ×1 at 0.9818 0.5335 0.7765; neighbours 2 Nb at 1.92–2.19 Å, 2 Pb at 2.44–2.93 Å
O ×1 at 0.9915 0.9659 0.2135; neighbours 2 Nb at 1.88–2.04 Å, 2 K at 2.85–2.88 Å
O ×1 at 0.9910 0.4022 0.4948; neighbours 2 Nb at 1.83–2.01 Å
O ×1 at 0.9896 0.0887 0.4941; neighbours 2 Nb at 1.90–1.96 Å, 2 K at 2.82 Å
O ×1 at 0.9812 0.5976 0.9960; neighbours 2 Nb at 1.83–2.01 Å
O ×1 at 0.9883 0.9108 0.9941; neighbours 2 Nb at 1.91–1.95 Å, 2 K at 2.76–2.89 Å
O ×1 at 0.9963 0.7534 0.8403; neighbours 2 Nb at 1.82–2.10 Å, 2 K at 2.88–2.98 Å
O ×1 at 0.9848 0.7477 0.1510; neighbours 2 Nb at 1.88–2.08 Å, 1 Pb at 2.55 Å
O ×1 at 0.9737 0.2510 0.6507; neighbours 2 Nb at 1.87–2.07 Å, 1 Pb at 2.63 Å
O ×1 at 0.9931 0.2456 0.3396; neighbours 2 Nb at 1.81–2.11 Å, 2 K at 2.91 Å
O ×1 at 0.9748 0.6758 0.3415; neighbours 2 Nb at 1.99–2.14 Å, 3 Pb at 2.36–3.01 Å
O ×1 at 0.9823 0.8140 0.6295; neighbours 2 Nb at 2.01–2.09 Å, 2 Pb at 2.41–2.69 Å, 1 K at 3.49 Å
O ×1 at 0.9721 0.3249 0.8412; neighbours 2 Nb at 1.99–2.14 Å, 3 Pb at 2.39–3.02 Å
O ×1 at 0.9818 0.1856 0.1286; neighbours 2 Nb at 2.00–2.11 Å, 2 Pb at 2.42–2.66 Å, 1 K at 3.53 Å
O ×1 at 0.9928 0.6132 0.5576; neighbours 2 Nb at 1.86–2.21 Å, 2 Pb at 2.60–2.82 Å
O ×1 at 0.9904 0.8854 0.4281; neighbours 2 Nb at 1.86–2.22 Å, 2 Pb at 2.69–2.93 Å, 2 K at 3.31 Å
O ×1 at 0.9851 0.1142 0.9278; neighbours 2 Nb at 1.87–2.21 Å, 2 Pb at 2.69–2.93 Å, 2 K at 3.24–3.36 Å
O ×1 at 0.9877 0.3869 0.0579; neighbours 2 Nb at 1.85–2.21 Å, 2 Pb at 2.62–2.82 Å
O ×1 at 0.4799 0.2443 0.4925; neighbours 2 Nb at 1.80–2.16 Å, 1 K at 2.91 Å
O ×1 at 0.4976 0.7554 0.9937; neighbours 2 Nb at 1.80–2.16 Å, 1 K at 2.93 Å
Volume 315.5 Å³ per formula unit, formation energy -59.16 eV per formula unit

KPb2Nb5O15
Space group Cm (No. 8), 92 atoms in the conventional cell
Cell: a = 18.198 Å, b = 17.706 Å, c = 3.926 Å, β = 90.58 °
K ×2 at 0.3304 0.5000 0.5125; neighbours 13 O at 2.78–3.33 Å
K ×2 at 0.6737 0.5000 0.5130; neighbours 15 O at 2.83–3.50 Å
Nb ×2 at 0.9997 0.5000 0.0438; neighbours 6 O at 1.81–2.13 Å
Nb ×4 at 0.1797 0.6028 0.0049; neighbours 6 O at 1.80–2.25 Å
Nb ×4 at 0.1035 0.8165 0.9929; neighbours 6 O at 1.83–2.32 Å
Nb ×4 at 0.8190 0.3933 0.0152; neighbours 6 O at 1.84–2.12 Å
Nb ×2 at 0.5088 0.5000 0.0402; neighbours 6 O at 1.79–2.13 Å
Nb ×4 at 0.8924 0.1754 0.0149; neighbours 6 O at 1.83–2.26 Å
Pb ×4 at 0.2405 0.7455 0.5067; neighbours 10 O at 2.42–3.08 Å
Pb ×4 at 0.9588 0.3241 0.5517; neighbours 8 O at 2.42–3.05 Å
O ×4 at 0.9325 0.0767 0.9853; neighbours 2 Nb at 1.90–1.95 Å, 2 K at 2.94–3.11 Å
O ×2 at 0.5131 0.5000 0.4969; neighbours 2 Nb at 1.79–2.13 Å, 2 K at 2.92–3.33 Å
O ×2 at 0.0073 0.5000 0.5039; neighbours 2 Nb at 1.81–2.13 Å
O ×4 at 0.9325 0.4192 0.9906; neighbours 2 Nb at 1.89–2.12 Å, 2 Pb at 2.46–2.81 Å
O ×2 at 0.2190 0.5000 0.9926; neighbours 2 Nb at 1.96 Å, 2 K at 2.78–2.86 Å
O ×4 at 0.0090 0.2188 0.9867; neighbours 2 Nb at 1.83–2.26 Å, 2 Pb at 2.68–3.05 Å
O ×4 at 0.9027 0.1897 0.4931; neighbours 2 Nb at 1.90–2.07 Å, 1 Pb at 2.60 Å
O ×4 at 0.7250 0.3559 0.9901; neighbours 2 Nb at 1.84–2.32 Å, 2 Pb at 2.74–2.83 Å, 2 K at 3.29–3.41 Å
O ×4 at 0.2966 0.6441 0.9956; neighbours 2 Nb at 1.83–2.25 Å, 2 Pb at 2.81–2.89 Å, 2 K at 3.24–3.31 Å
O ×4 at 0.8321 0.3880 0.4935; neighbours 2 Nb at 1.89–2.07 Å, 2 Pb at 2.58–3.02 Å, 1 K at 3.50 Å
O ×4 at 0.5877 0.4211 0.9912; neighbours 2 Nb at 1.87–2.01 Å, 2 K at 2.83–2.92 Å
O ×4 at 0.1221 0.8105 0.4906; neighbours 2 Nb at 1.98–2.01 Å, 1 Pb at 2.44 Å, 1 K at 3.48 Å
O ×4 at 0.1957 0.6126 0.4937; neighbours 2 Nb at 1.95–2.04 Å, 1 Pb at 2.49 Å, 1 K at 3.16 Å
O ×4 at 0.0835 0.5791 0.9909; neighbours 2 Nb at 1.80–2.08 Å
O ×4 at 0.1636 0.7161 0.9896; neighbours 2 Nb at 2.03–2.09 Å, 2 Pb at 2.42–2.51 Å
O ×2 at 0.7943 0.5000 0.9879; neighbours 2 Nb at 1.94 Å, 2 K at 2.87–3.03 Å
O ×4 at 0.8701 0.2887 0.9771; neighbours 2 Nb at 2.05–2.08 Å, 3 Pb at 2.42–3.08 Å
Volume 316.2 Å³ per formula unit, formation energy -59.20 eV per formula unit

K2PrNb5O15
Space group P2_1 (No. 4), 46 atoms in the conventional cell
Cell: a = 3.919 Å, b = 12.597 Å, c = 12.511 Å, β = 90.06 °
K ×2 at 0.9894 0.3187 0.5878; neighbours 12 O at 2.77–3.38 Å
K ×2 at 0.9843 0.6645 0.9271; neighbours 13 O at 2.77–3.50 Å
Pr ×2 at 0.9985 0.9926 0.7514; neighbours 12 O at 2.49–2.90 Å
Nb ×2 at 0.4461 0.4960 0.7569; neighbours 6 O at 1.80–2.12 Å
Nb ×2 at 0.5023 0.7809 0.6731; neighbours 6 O at 1.83–2.16 Å
Nb ×2 at 0.5249 0.2061 0.8211; neighbours 6 O at 1.88–2.09 Å
Nb ×2 at 0.4837 0.9161 0.9642; neighbours 6 O at 1.87–2.15 Å
Nb ×2 at 0.4754 0.0706 0.5332; neighbours 6 O at 1.85–2.10 Å
O ×2 at 0.0016 0.8108 0.6733; neighbours 2 Nb at 1.99 Å, 1 Pr at 2.49 Å, 1 K at 3.27 Å
O ×2 at 0.0023 0.1973 0.8288; neighbours 2 Nb at 1.88–2.05 Å, 1 Pr at 2.75 Å, 2 K at 3.08–3.38 Å
O ×2 at 0.9985 0.9279 0.9425; neighbours 2 Nb at 1.93–2.04 Å, 1 Pr at 2.53 Å, 2 K at 3.32–3.40 Å
O ×2 at 0.9980 0.0771 0.5559; neighbours 2 Nb at 1.89–2.07 Å, 1 Pr at 2.67 Å, 1 K at 3.07 Å
O ×2 at 0.4961 0.7841 0.0319; neighbours 2 Nb at 1.87–2.09 Å, 2 K at 2.77–2.83 Å
O ×2 at 0.4990 0.2173 0.4648; neighbours 2 Nb at 1.90–2.04 Å, 2 K at 2.77–2.83 Å
O ×2 at 0.9871 0.5060 0.7527; neighbours 2 Nb at 1.80–2.12 Å, 2 K at 2.96–3.13 Å
O ×2 at 0.5012 0.9459 0.6247; neighbours 2 Nb at 1.95–2.16 Å, 2 Pr at 2.58–2.60 Å
O ×2 at 0.4949 0.0618 0.8753; neighbours 2 Nb at 1.94–2.15 Å, 2 Pr at 2.63–2.66 Å, 2 K at 3.36–3.45 Å
O ×2 at 0.5040 0.8689 0.8126; neighbours 2 Nb at 1.99–2.07 Å, 2 Pr at 2.60–2.63 Å, 1 K at 3.50 Å
O ×2 at 0.5034 0.1463 0.6825; neighbours 2 Nb at 1.89–2.10 Å, 2 Pr at 2.87–2.90 Å, 2 K at 3.12–3.19 Å
O ×2 at 0.4988 0.6598 0.7535; neighbours 2 Nb at 1.83–2.07 Å, 2 K at 2.89–2.97 Å
O ×2 at 0.4909 0.3472 0.7524; neighbours 2 Nb at 1.88–1.98 Å, 2 K at 2.86 Å
O ×2 at 0.5062 0.0055 0.0882; neighbours 2 Nb at 1.92–1.95 Å, 2 K at 2.78–2.83 Å
O ×2 at 0.4996 0.9984 0.4050; neighbours 2 Nb at 1.85–2.04 Å, 2 K at 2.97–3.02 Å
Volume 308.8 Å³ per formula unit, formation energy -68.14 eV per formula unit

KTbPrNbO6
Space group F-43m (No. 216), 40 atoms in the conventional cell
Cell: a = 8.303 Å
K ×4 at 0.0000 0.0000 0.0000; neighbours 12 O at 2.94 Å
Tb ×4 at 0.2500 0.7500 0.7500; neighbours 6 O at 2.19 Å
Pr ×4 at 0.5000 0.5000 0.5000; neighbours 12 O at 2.94 Å
Nb ×4 at 0.7500 0.2500 0.2500; neighbours 6 O at 1.96 Å
O ×24 at 0.2500 0.7500 0.0137; neighbours 1 Nb at 1.96 Å, 1 Tb at 2.19 Å, 2 K at 2.94 Å, 2 Pr at 2.94 Å
Volume 143.1 Å³ per formula unit, formation energy -30.69 eV per formula unit
Same arrangement of atoms: NaBaLaWO6, SrCaSmBiO6, EuGaSnSbO6, BaNdDyMnO6

KPrZrNbO6
Space group F-43m (No. 216), 40 atoms in the conventional cell
Cell: a = 8.102 Å
K ×4 at 0.7500 0.2500 0.7500; neighbours 12 O at 2.86 Å
Pr ×4 at 0.7500 0.2500 0.2500; neighbours 12 O at 2.86 Å
Zr ×4 at 0.5000 0.5000 0.0000; neighbours 6 O at 2.07 Å
Nb ×4 at 0.0000 0.0000 0.5000; neighbours 6 O at 1.99 Å
O ×24 at 0.2451 0.5000 0.0000; neighbours 1 Nb at 1.99 Å, 1 Zr at 2.07 Å, 2 Pr at 2.86 Å, 2 K at 2.86 Å
Volume 133.0 Å³ per formula unit, formation energy -31.16 eV per formula unit
Same arrangement of atoms: BaLaMnInO6, SrLaFeBiO6, KLaYNbO6, CaEuTiSnO6